Relaxed crystal structures (calculated, ±0.05 eV per atom)

### ZnH6S4O16
Space group P2_1/c (No. 14), 54 atoms in the conventional cell
Cell: a = 5.018 Å, b = 15.373 Å, c = 7.787 Å, β = 104.37 °
Zn ×2; neighbours 6 O at 2.05–2.11 Å
H ×4; neighbours 1 O at 0.99 Å
H ×4; neighbours 1 O at 1.00 Å
H ×4; neighbours 1 O at 1.00 Å
S ×4; neighbours 4 O at 1.44–1.54 Å
S ×4; neighbours 4 O at 1.43–1.53 Å
O ×4; neighbours 1 S at 1.46 Å
O ×4; neighbours 1 S at 1.44 Å, 1 Zn at 2.05 Å
O ×4; neighbours 1 S at 1.45 Å, 1 Zn at 2.07 Å
O ×4; neighbours 1 H at 0.99 Å, 1 S at 1.54 Å
O ×4; neighbours 1 S at 1.43 Å, 1 Zn at 2.11 Å
O ×4; neighbours 1 S at 1.43 Å
O ×4; neighbours 1 H at 1.00 Å, 1 S at 1.53 Å
O ×4; neighbours 1 H at 1.00 Å, 1 S at 1.53 Å
Volume 291.0 Å³ per formula unit, formation energy -37.56 eV per formula unit

### ZnH8SO8
Space group P2_1/c (No. 14), 72 atoms in the conventional cell
Cell: a = 5.882 Å, b = 13.395 Å, c = 9.766 Å, β = 126.65 °
Zn ×4; neighbours 6 O at 2.06–2.11 Å
H ×4; neighbours 1 O at 0.97 Å
H ×4; neighbours 1 O at 0.97 Å
H ×4; neighbours 1 O at 0.97 Å
H ×4; neighbours 1 O at 0.98 Å
H ×4; neighbours 1 O at 0.97 Å
H ×4; neighbours 1 O at 0.97 Å
H ×4; neighbours 1 O at 0.97 Å
H ×4; neighbours 1 O at 0.98 Å
S ×4; neighbours 4 O at 1.46–1.48 Å
O ×4; neighbours 2 H at 0.97 Å, 1 Zn at 2.08 Å
O ×4; neighbours 2 H at 0.97 Å, 1 Zn at 2.08 Å
O ×4; neighbours 2 H at 0.97 Å, 1 Zn at 2.10 Å
O ×4; neighbours 1 S at 1.48 Å
O ×4; neighbours 1 S at 1.46 Å
O ×4; neighbours 2 H at 0.97 Å, 1 Zn at 2.06 Å
O ×4; neighbours 1 S at 1.48 Å, 1 Zn at 2.11 Å
O ×4; neighbours 1 S at 1.48 Å, 1 Zn at 2.10 Å
Volume 154.3 Å³ per formula unit, formation energy -24.08 eV per formula unit

### Sr10H6Sb16Se7O30
Space group P2_1/c (No. 14), 138 atoms in the conventional cell
Cell: a = 11.370 Å, b = 18.330 Å, c = 14.263 Å, β = 120.30 °
Sr ×4; neighbours 5 O at 2.41–2.63 Å, 2 Se at 3.27–3.30 Å
Sr ×4; neighbours 8 O at 2.52–3.07 Å, 1 Se at 3.08 Å
Sr ×4; neighbours 7 O at 2.53–3.14 Å, 1 Se at 3.30 Å
Sr ×4; neighbours 7 O at 2.50–2.75 Å, 2 Se at 3.53–4.00 Å
Sr ×4; neighbours 6 O at 2.40–2.97 Å, 1 Se at 3.46 Å
Sb ×4; neighbours 3 O at 1.96–2.05 Å
Sb ×4; neighbours 3 O at 1.92–2.02 Å
Sb ×4; neighbours 3 O at 1.91–2.02 Å
Sb ×4; neighbours 3 O at 1.93–2.01 Å
Sb ×4; neighbours 3 O at 1.92–2.09 Å
Sb ×4; neighbours 3 O at 1.95–2.00 Å
Sb ×4; neighbours 3 O at 1.91–2.07 Å
Sb ×4; neighbours 3 Se at 2.55–2.57 Å
H ×4; neighbours 1 O at 1.01 Å
H ×4; neighbours 1 O at 0.97 Å
H ×4; neighbours 1 O at 0.98 Å
Se ×4; neighbours 1 Sb at 2.57 Å, 2 Sr at 3.30–4.00 Å
Se ×4; neighbours 1 Sb at 2.55 Å, 2 Sr at 3.30–3.46 Å
Se ×4; neighbours 1 Sb at 2.56 Å, 2 Sr at 3.27–3.53 Å
Se ×2; neighbours 2 Sr at 3.08 Å
O ×4; neighbours 2 Sb at 1.98 Å, 2 Sr at 2.54–3.07 Å
O ×4; neighbours 2 Sb at 1.96–2.00 Å, 2 Sr at 2.60–2.73 Å
O ×4; neighbours 2 Sb at 1.99–2.02 Å, 2 Sr at 2.60–2.62 Å
O ×4; neighbours 2 Sb at 1.99–2.02 Å, 2 Sr at 2.70–3.00 Å
O ×4; neighbours 2 Sb at 1.98–2.01 Å, 2 Sr at 2.54–2.97 Å
O ×4; neighbours 2 Sb at 1.95–2.09 Å, 2 Sr at 2.53–2.74 Å
O ×4; neighbours 1 Sb at 1.92 Å, 3 Sr at 2.45–2.57 Å
O ×4; neighbours 1 Sb at 1.93 Å, 2 Sr at 2.44–2.56 Å
O ×4; neighbours 1 Sb at 1.91 Å, 2 Sr at 2.54–2.56 Å
O ×4; neighbours 1 Sb at 1.92 Å, 3 Sr at 2.45–2.63 Å
O ×4; neighbours 2 Sb at 2.00–2.07 Å, 2 Sr at 2.75–3.14 Å
O ×4; neighbours 1 Sb at 1.91 Å, 3 Sr at 2.41–2.52 Å
O ×4; neighbours 1 Sb at 1.91 Å, 3 Sr at 2.40–2.58 Å
O ×4; neighbours 1 H at 1.01 Å, 1 Sb at 2.05 Å, 2 Sr at 2.56 Å
O ×4; neighbours 2 H at 0.97 Å, 1 Sr at 2.70 Å
Volume 1283.3 Å³ per formula unit, formation energy -127.04 eV per formula unit

Relaxed crystal structures (±0.05 eV/atom)

ScHO2
Space group P1 (No. 1), 8 atoms in the conventional cell
Cell: a = 3.396 Å, b = 3.813 Å, c = 7.379 Å, α = 82.02 °, β = 80.72 °, γ = 81.48 °
Sc ×1; neighbours 6 O at 2.00–2.81 Å
Sc ×1; neighbours 5 O at 1.93–2.20 Å
H ×1; neighbours 1 O at 1.02 Å
H ×1; neighbours 1 O at 1.02 Å
O ×1; neighbours 1 H at 1.02 Å, 4 Sc at 2.08–2.81 Å
O ×1; neighbours 3 Sc at 2.02–2.19 Å
O ×1; neighbours 1 H at 1.02 Å, 2 Sc at 2.00–2.05 Å
O ×1; neighbours 2 Sc at 1.93–2.00 Å
Volume 46.3 Å³ per formula unit, formation energy -2.654 eV/atom

ScHO2
Space group Cmc2_1 (No. 36), 16 atoms in the conventional cell
Cell: a = 3.243 Å, b = 12.968 Å, c = 4.026 Å
Sc ×4; neighbours 6 O at 2.07–2.14 Å
H ×4; neighbours 1 O at 0.98 Å
O ×4; neighbours 4 Sc at 2.07–2.14 Å
O ×4; neighbours 1 H at 0.98 Å, 2 Sc at 2.12 Å
Volume 42.3 Å³ per formula unit, formation energy -2.916 eV/atom